Crystal structures (calculated, machine-learned potential, ±0.03 eV per atom)

### AgCrZrS4
Space group Imma (No. 74), 28 atoms in the conventional cell
Cell: a = 7.319 Å, b = 7.496 Å, c = 10.307 Å
Zr ×4 at 0.0000 0.5000 0.5000
Cr ×4 at 0.2500 0.7500 0.2500
Ag ×4 at 0.0000 0.7500 0.8596
S ×8 at 0.2372 0.7500 0.4867
S ×8 at 0.0000 0.5371 0.2540
Volume 141.4 Å³ per formula unit, formation energy -7.80 eV per formula unit

### AgCrZrS4
Space group P2/m (No. 10), 7 atoms in the conventional cell
Cell: a = 6.128 Å, b = 3.586 Å, c = 6.425 Å, β = 90.31 °
Zr ×1 at 0.0000 0.5000 0.5000
Cr ×1 at 0.5000 0.0000 0.5000
Ag ×1 at 0.5000 0.0000 0.0000
S ×2 at 0.1757 0.0000 0.7243
S ×2 at 0.6540 0.5000 0.7146
Volume 141.2 Å³ per formula unit, formation energy -7.65 eV per formula unit